# Relaxed crystal structures (computed, from a machine-learned potential, ±0.07 eV/atom)

Sm2CoGa3
Space group Pmm2 (No. 25), 6 atoms in the conventional cell
Cell: a = 3.658 Å, b = 4.328 Å, c = 7.579 Å
Sm ×1 at 0.0000 0.0000 0.0180
Sm ×1 at 0.0000 0.5000 0.4879
Ga ×1 at 0.5000 0.5000 0.8353
Ga ×1 at 0.5000 0.5000 0.1748
Ga ×1 at 0.5000 0.0000 0.6554
Co ×1 at 0.5000 0.0000 0.3286
Volume 120.0 Å³ per formula unit, formation energy -0.624 eV/atom

MgTe3Cl6O6
Space group P1 (No. 1), 16 atoms in the conventional cell
Cell: a = 4.385 Å, b = 9.138 Å, c = 9.491 Å, α = 90.09 °, β = 103.04 °, γ = 92.13 °
Mg ×1 at 0.8586 0.0334 0.1850
Te ×1 at 0.0856 0.2603 0.9457
Te ×1 at 0.3032 0.0190 0.7282
Te ×1 at 0.0937 0.8334 0.9053
Cl ×1 at 0.9067 0.4302 0.0903
Cl ×1 at 0.3325 0.6203 0.8463
Cl ×1 at 0.9034 0.0085 0.5070
Cl ×1 at 0.3985 0.1431 0.2346
Cl ×1 at 0.6379 0.7223 0.2277
Cl ×1 at 0.7531 0.3413 0.7364
O ×1 at 0.8682 0.8301 0.1492
O ×1 at 0.8193 0.1098 0.9815
O ×1 at 0.6082 0.6617 0.5579
O ×1 at 0.1760 0.3750 0.4679
O ×1 at 0.3490 0.7037 0.5073
O ×1 at 0.9060 0.4079 0.4294
Volume 370.3 Å³ per formula unit, formation energy -0.625 eV/atom

Mg2HoCu9
Space group P6_3/mmc (No. 194), 24 atoms in the conventional cell
Cell: a = 4.978 Å, c = 16.119 Å
Ho ×2 at 0.3333 0.6667 0.7500
Mg ×4 at 0.3333 0.6667 0.9665
Cu ×2 at 0.6667 0.3333 0.7500
Cu ×12 at 0.8319 0.6637 0.8771
Cu ×2 at 0.0000 0.0000 0.2500
Cu ×2 at 0.0000 0.0000 0.5000
Volume 173.0 Å³ per formula unit, formation energy -0.152 eV/atom
Same arrangement of atoms: Mg2DyCu9, Mg2SmCu9, Mg2TbCu9, Mg2EuCu9

LiMn2OF3
Space group Imm2 (No. 44), 56 atoms in the conventional cell
Cell: a = 6.050 Å, b = 12.636 Å, c = 8.729 Å
Li ×4 at 0.0000 0.6380 0.6426
Li ×4 at 0.5000 0.6305 0.8665
Mn ×4 at 0.0000 0.7505 0.9848
Mn ×8 at 0.2584 0.6178 0.2489
Mn ×2 at 0.0000 0.5000 0.9652
Mn ×2 at 0.5000 0.5000 0.5375
O ×4 at 0.5000 0.2692 0.2585
O ×2 at 0.5000 0.5000 0.2935
O ×2 at 0.0000 0.5000 0.2110
F ×8 at 0.2431 0.8740 0.0115
F ×2 at 0.0000 0.5000 0.7361
F ×8 at 0.7583 0.3743 0.9926
F ×4 at 0.0000 0.2596 0.2348
F ×2 at 0.5000 0.5000 0.7694
Volume 83.4 Å³ per formula unit, formation energy -2.694 eV/atom

NaMgBiTi2O6
Space group P1 (No. 1), 11 atoms in the conventional cell
Cell: a = 5.243 Å, b = 5.284 Å, c = 6.260 Å, α = 82.23 °, β = 72.82 °, γ = 64.97 °
Na ×1 at 0.3840 0.3287 0.9110
Mg ×1 at 0.7384 0.6563 0.9269
Ti ×1 at 0.0249 0.9960 0.0876
Ti ×1 at 0.9861 0.4591 0.4659
Bi ×1 at 0.3704 0.8562 0.4959
O ×1 at 0.7030 0.9689 0.0845
O ×1 at 0.9366 0.3505 0.1817
O ×1 at 0.2028 0.6833 0.2451
O ×1 at 0.7887 0.3634 0.7181
O ×1 at 0.0988 0.6265 0.6635
O ×1 at 0.3491 0.9196 0.8458
Volume 150.1 Å³ per formula unit, formation energy -2.418 eV/atom

RbU3
Space group Pm-3m (No. 221), 4 atoms in the conventional cell
Cell: a = 4.787 Å
Rb ×1 at 0.0000 0.0000 0.0000
U ×3 at 0.0000 0.5000 0.5000
Volume 109.7 Å³ per formula unit, formation energy 1.411 eV/atom

Rb2LiMoI6
Space group Fm-3m (No. 225), 40 atoms in the conventional cell
Cell: a = 11.385 Å
Rb ×8 at 0.2500 0.7500 0.2500
Li ×4 at 0.5000 0.0000 0.0000
Mo ×4 at 0.0000 0.0000 0.0000
I ×24 at 0.7445 0.0000 0.5000
Volume 368.9 Å³ per formula unit, formation energy -1.033 eV/atom
Same arrangement of atoms: Sr2CoCeO6, K2AgSbBr6, Rb2AlInI6, Rb2InBiF6

AlPO4
Space group P1 (No. 1), 36 atoms in the conventional cell
Cell: a = 8.343 Å, b = 8.517 Å, c = 9.428 Å, α = 93.57 °, β = 90.29 °, γ = 119.04 °
Al ×1 at 0.3896 0.1580 0.3268
Al ×1 at 0.5817 0.5368 0.8521
Al ×1 at 0.2311 0.8398 0.6649
Al ×1 at 0.9316 0.2312 0.6368
Al ×1 at 0.0405 0.4573 0.1534
Al ×1 at 0.7002 0.7744 0.3651
P ×1 at 0.3012 0.2329 0.6403
P ×1 at 0.9558 0.5359 0.8471
P ×1 at 0.0747 0.7741 0.3600
P ×1 at 0.7673 0.1559 0.3222
P ×1 at 0.4146 0.4577 0.1588
P ×1 at 0.6121 0.8430 0.6712
O ×1 at 0.4569 0.4843 0.0036
O ×1 at 0.4781 0.3583 0.7243
O ×1 at 0.3581 0.2635 0.1864
O ×1 at 0.3379 0.2398 0.4825
O ×1 at 0.9299 0.8325 0.3801
O ×1 at 0.8021 0.5751 0.8878
O ×1 at 0.6145 0.2028 0.3393
O ×1 at 0.2457 0.9272 0.3023
O ×1 at 0.2272 0.0415 0.6842
O ×1 at 0.1220 0.7278 0.5026
O ×1 at 0.0007 0.6101 0.2554
O ×1 at 0.1182 0.7065 0.8007
O ×1 at 0.0175 0.4749 0.9741
O ×1 at 0.8783 0.2426 0.1946
O ×1 at 0.8871 0.3883 0.7265
O ×1 at 0.8931 0.2266 0.4555
O ×1 at 0.4583 0.8900 0.6647
O ×1 at 0.2605 0.4982 0.1945
O ×1 at 0.1603 0.2943 0.6709
O ×1 at 0.6851 0.9526 0.2987
O ×1 at 0.7940 0.0169 0.6922
O ×1 at 0.6094 0.7379 0.5331
O ×1 at 0.5874 0.7288 0.7947
O ×1 at 0.5834 0.5827 0.2528
Volume 97.3 Å³ per formula unit, formation energy -2.996 eV/atom